# Crystal structure (calculated, ±0.03 eV/atom)

LiRuO2
Space group Pnnm (No. 58), 8 atoms in the conventional cell
Cell: a = 4.980 Å, b = 5.048 Å, c = 2.733 Å
Li ×2; neighbours 6 O at 2.04–2.08 Å
Ru ×2; neighbours 6 O at 2.05–2.07 Å, 2 Ru at 2.73 Å
O ×4; neighbours 3 Li at 2.04–2.08 Å, 3 Ru at 2.05–2.07 Å
Volume 34.4 Å³ per formula unit, formation energy -1.390 eV/atom